## Relaxed crystal structures (calculated, ±0.03 eV per atom)

### Fe2Ta11Se8
Space group Pnnm (No. 58), 42 atoms in the conventional cell
Cell: a = 12.058 Å, b = 19.454 Å, c = 3.383 Å
Ta ×4 at 0.3193 0.5499 0.5000
Ta ×4 at 0.9503 0.2460 0.5000
Ta ×4 at 0.5616 0.6173 0.5000
Ta ×4 at 0.6697 0.8557 0.5000
Ta ×4 at 0.6559 0.2865 0.5000
Ta ×2 at 0.0000 0.0000 0.5000
Fe ×4 at 0.5970 0.3718 0.0000
Se ×4 at 0.7950 0.0578 0.5000
Se ×4 at 0.5455 0.1707 0.5000
Se ×4 at 0.8910 0.4492 0.5000
Se ×4 at 0.7876 0.2163 0.0000
Volume 396.8 Å³ per formula unit, formation energy −13.49 eV per formula unit

### Fe2TeSe
Space group P4mm (No. 99), 4 atoms in the conventional cell
Cell: a = 3.665 Å, c = 6.051 Å
Fe ×2 at 0.5000 0.0000 0.0107
Te ×1 at 0.5000 0.5000 0.7086
Se ×1 at 0.0000 0.0000 0.2700
Volume 81.3 Å³ per formula unit, formation energy −0.70 eV per formula unit